Relaxed crystal structures (computed, ±0.03 eV/atom)

Ag2Mn2FeP3O12
Space group C2 (No. 5), 80 atoms in the conventional cell
Cell: a = 12.053 Å, b = 12.639 Å, c = 6.493 Å, β = 114.26 °
Mn ×2 at 0.0000 0.2674 0.0000; neighbours 6 O at 2.19–2.22 Å
Mn ×2 at 0.0000 0.7311 0.5000; neighbours 6 O at 2.16–2.28 Å
Mn ×4 at 0.2808 0.6541 0.1127; neighbours 6 O at 2.03–2.27 Å
Fe ×4 at 0.7223 0.3413 0.3821; neighbours 6 O at 1.94–2.13 Å
Ag ×4 at 0.9981 0.5012 0.7525; neighbours 6 O at 2.35–2.62 Å
Ag ×2 at 0.0000 0.9933 0.0000; neighbours 6 O at 2.58–2.68 Å
Ag ×2 at 0.0000 0.0162 0.5000; neighbours 4 O at 2.35–2.65 Å
P ×4 at 0.7347 0.3881 0.8737; neighbours 4 O at 1.52–1.56 Å
P ×4 at 0.2634 0.6089 0.6208; neighbours 4 O at 1.52–1.56 Å
P ×2 at 0.0000 0.7178 0.0000; neighbours 4 O at 1.52–1.56 Å
P ×2 at 0.0000 0.2881 0.5000; neighbours 4 O at 1.53 Å
O ×4 at 0.7219 0.3266 0.0675; neighbours 1 P at 1.54 Å, 1 Fe at 2.05 Å, 1 Mn at 2.27 Å
O ×4 at 0.2745 0.6795 0.4362; neighbours 1 P at 1.54 Å, 1 Fe at 2.13 Å, 1 Mn at 2.16 Å
O ×4 at 0.8449 0.1559 0.8535; neighbours 1 P at 1.54 Å, 2 Mn at 2.12–2.22 Å, 1 Ag at 2.68 Å
O ×4 at 0.1697 0.8278 0.6456; neighbours 1 P at 1.56 Å, 1 Fe at 2.06 Å, 1 Mn at 2.23 Å
O ×4 at 0.9610 0.2198 0.2872; neighbours 1 P at 1.53 Å, 2 Mn at 2.16–2.19 Å
O ×4 at 0.0488 0.7896 0.2151; neighbours 1 P at 1.56 Å, 1 Fe at 2.03 Å, 1 Mn at 2.28 Å
O ×4 at 0.1309 0.3980 0.0782; neighbours 1 P at 1.52 Å, 1 Mn at 2.19 Å, 2 Ag at 2.44–2.60 Å
O ×4 at 0.8697 0.6036 0.4173; neighbours 1 P at 1.52 Å, 1 Mn at 2.16 Å, 2 Ag at 2.46–2.62 Å
O ×4 at 0.3322 0.4943 0.1523; neighbours 1 P at 1.54 Å, 1 Mn at 2.10 Å, 2 Ag at 2.35–2.59 Å
O ×4 at 0.6855 0.4960 0.3841; neighbours 1 P at 1.56 Å, 1 Fe at 2.01 Å, 2 Ag at 2.58–2.65 Å
O ×4 at 0.0962 0.6461 0.9810; neighbours 1 P at 1.52 Å, 1 Mn at 2.03 Å, 1 Ag at 2.35 Å
O ×4 at 0.8968 0.3625 0.4936; neighbours 1 P at 1.55 Å, 1 Fe at 1.94 Å, 1 Ag at 2.39 Å
Volume 225.4 Å³ per formula unit, formation energy -2.125 eV/atom

Ag2MnFe2P3O12
Space group Cc (No. 9), 80 atoms in the conventional cell
Cell: a = 11.978 Å, b = 12.611 Å, c = 6.481 Å, β = 114.25 °
Mn ×4 at 0.5007 0.7325 0.7552; neighbours 6 O at 2.15–2.25 Å
Fe ×4 at 0.7196 0.8397 0.6270; neighbours 6 O at 1.94–2.06 Å
Fe ×4 at 0.2779 0.1586 0.3645; neighbours 6 O at 1.98–2.26 Å
Ag ×4 at 0.4937 0.0120 0.7477; neighbours 4 O at 2.46–2.73 Å
Ag ×4 at 0.0081 0.9969 0.0034; neighbours 6 O at 2.36–2.63 Å
P ×4 at 0.2656 0.1130 0.8763; neighbours 4 O at 1.53–1.55 Å
P ×4 at 0.7374 0.8938 0.1249; neighbours 4 O at 1.52–1.56 Å
P ×4 at 0.4985 0.2856 0.7506; neighbours 4 O at 1.52–1.55 Å
O ×4 at 0.6671 0.8380 0.8931; neighbours 1 P at 1.56 Å, 1 Fe at 2.06 Å, 1 Mn at 2.25 Å
O ×4 at 0.3415 0.1656 0.1069; neighbours 1 P at 1.54 Å, 1 Fe at 2.10 Å, 1 Mn at 2.17 Å
O ×4 at 0.1314 0.1053 0.8386; neighbours 1 P at 1.53 Å, 1 Mn at 2.15 Å, 2 Ag at 2.43–2.55 Å
O ×4 at 0.8730 0.8993 0.1782; neighbours 1 P at 1.52 Å, 1 Mn at 2.17 Å, 2 Ag at 2.44–2.63 Å
O ×4 at 0.4554 0.2155 0.5374; neighbours 1 P at 1.54 Å, 1 Fe at 2.08 Å, 1 Mn at 2.21 Å
O ×4 at 0.5439 0.7849 0.4659; neighbours 1 P at 1.55 Å, 1 Fe at 2.05 Å, 1 Mn at 2.24 Å
O ×4 at 0.6784 0.9949 0.6047; neighbours 1 P at 1.55 Å, 1 Fe at 2.01 Å, 2 Ag at 2.46–2.73 Å
O ×4 at 0.3229 0.9958 0.3735; neighbours 1 P at 1.54 Å, 1 Fe at 2.12 Å, 2 Ag at 2.46–2.50 Å
O ×4 at 0.2723 0.1828 0.6854; neighbours 1 P at 1.55 Å, 2 Fe at 2.06–2.13 Å
O ×4 at 0.7183 0.8303 0.3114; neighbours 1 P at 1.54 Å, 2 Fe at 2.04–2.26 Å
O ×4 at 0.3959 0.3579 0.7544; neighbours 1 P at 1.54 Å, 1 Fe at 1.94 Å, 1 Ag at 2.39 Å
O ×4 at 0.5987 0.6399 0.2509; neighbours 1 P at 1.52 Å, 1 Fe at 1.98 Å, 1 Ag at 2.36 Å
Volume 223.2 Å³ per formula unit, formation energy -2.057 eV/atom

AgFeMo2O8
Space group P2/c (No. 13), 24 atoms in the conventional cell
Cell: a = 10.051 Å, b = 5.725 Å, c = 4.905 Å, β = 90.02 °
Fe ×2 at 0.0000 0.6759 0.2500; neighbours 6 O at 1.91–2.15 Å
Ag ×2 at 0.5000 0.7139 0.2500; neighbours 6 O at 2.31–2.56 Å
Mo ×4 at 0.2310 0.8110 0.7467; neighbours 6 O at 1.71–2.25 Å
O ×4 at 0.3444 0.3802 0.1146; neighbours 1 Mo at 1.71 Å, 2 Ag at 2.44–2.56 Å
O ×4 at 0.3265 0.9098 0.0431; neighbours 2 Mo at 1.83–2.11 Å, 1 Ag at 2.31 Å
O ×4 at 0.1233 0.8810 0.4260; neighbours 1 Fe at 1.91 Å, 2 Mo at 1.95–2.25 Å
O ×4 at 0.1065 0.3800 0.4095; neighbours 1 Mo at 1.84 Å, 2 Fe at 2.01–2.15 Å
Volume 141.1 Å³ per formula unit, formation energy -1.718 eV/atom